# Crystal structures (calculated, machine-learned potential, ±0.05 eV per atom)

TbIrSn
Space group P-62m (No. 189), 9 atoms in the conventional cell
Cell: a = 7.370 Å, c = 3.958 Å
Tb ×3 at 0.5926 0.0000 0.5000; neighbours 5 Ir at 2.98–3.00 Å, 6 Sn at 3.17–3.29 Å, 6 Tb at 3.87–3.96 Å
Sn ×3 at 0.2570 0.0000 0.0000; neighbours 4 Ir at 2.74–2.78 Å, 6 Tb at 3.17–3.29 Å, 2 Sn at 3.28 Å
Ir ×2 at 0.3333 0.6667 0.0000; neighbours 3 Sn at 2.78 Å, 6 Tb at 2.98 Å
Ir ×1 at 0.0000 0.0000 0.5000; neighbours 6 Sn at 2.74 Å, 3 Tb at 3.00 Å
Volume 62.1 Å³ per formula unit, formation energy −2.76 eV per formula unit

---

Sc2OsAg
Space group Fm-3m (No. 225), 16 atoms in the conventional cell
Cell: a = 6.558 Å
Sc ×8 at 0.7500 0.2500 0.2500; neighbours 4 Os at 2.84 Å, 4 Ag at 2.84 Å, 6 Sc at 3.28 Å
Ag ×4 at 0.0000 0.0000 0.0000; neighbours 8 Sc at 2.84 Å, 6 Os at 3.28 Å
Os ×4 at 0.0000 0.0000 0.5000; neighbours 8 Sc at 2.84 Å, 6 Ag at 3.28 Å
Volume 70.5 Å³ per formula unit, formation energy −1.30 eV per formula unit

---

La3NdGa4O12
Space group Pm (No. 6), 20 atoms in the conventional cell
Cell: a = 5.474 Å, b = 7.734 Å, c = 5.477 Å, β = 90.09 °
La ×1 at 0.9948 0.5000 0.4728; neighbours 12 O at 2.40–3.19 Å
La ×1 at 0.4942 0.0000 0.0260; neighbours 12 O at 2.40–3.18 Å
La ×1 at 0.0074 0.0000 0.5287; neighbours 12 O at 2.41–3.25 Å
Nd ×1 at 0.5070 0.5000 0.9648; neighbours 12 O at 2.36–3.22 Å
Ga ×2 at 0.4998 0.2513 0.4987; neighbours 6 O at 1.96–1.98 Å
Ga ×2 at 0.0004 0.7485 0.0005; neighbours 6 O at 1.97 Å
O ×1 at 0.4316 0.5000 0.5199; neighbours 2 Ga at 1.96 Å, 2 La at 2.40–3.09 Å, 2 Nd at 2.47–3.07 Å
O ×1 at 0.0787 0.5000 0.0082; neighbours 2 Ga at 1.97 Å, 2 Nd at 2.36–3.14 Å, 2 La at 2.59–2.97 Å
O ×1 at 0.5692 0.0000 0.4877; neighbours 2 Ga at 1.98 Å, 4 La at 2.41–3.08 Å
O ×1 at 0.9321 0.0000 0.9932; neighbours 2 Ga at 1.98 Å, 4 La at 2.40–3.08 Å
O ×2 at 0.7169 0.2927 0.2164; neighbours 2 Ga at 1.98 Å, 1 Nd at 2.41 Å, 3 La at 2.62–3.25 Å
O ×2 at 0.7772 0.7123 0.7223; neighbours 2 Ga at 1.97 Å, 3 La at 2.45–3.18 Å, 1 Nd at 2.58 Å
O ×2 at 0.2793 0.7862 0.7800; neighbours 2 Ga at 1.97 Å, 3 La at 2.43–3.19 Å, 1 Nd at 2.73 Å
O ×2 at 0.2188 0.2142 0.2815; neighbours 2 Ga at 1.96 Å, 3 La at 2.43–2.74 Å, 1 Nd at 3.22 Å
Volume 231.9 Å³ per formula unit, formation energy −61.71 eV per formula unit

---

Ba8Eu7Cl34
Space group I4/m (No. 87), 98 atoms in the conventional cell
Cell: a = 11.152 Å, c = 21.270 Å
Ba ×16 at 0.1849 0.3641 0.3407; neighbours 10 Cl at 3.05–3.57 Å
Eu ×2 at 0.5000 0.5000 0.5000; neighbours 8 Cl at 2.97 Å
Eu ×4 at 0.5000 0.5000 0.1887; neighbours 8 Cl at 2.92–2.98 Å
Eu ×8 at 0.1116 0.6771 0.5000; neighbours 8 Cl at 2.75–2.84 Å
Cl ×8 at 0.0000 0.5000 0.4245; neighbours 2 Eu at 2.83 Å, 2 Ba at 3.12 Å
Cl ×16 at 0.2923 0.5810 0.4234; neighbours 2 Eu at 2.80–2.97 Å, 2 Ba at 3.22–3.25 Å
Cl ×4 at 0.0000 0.5000 0.2500; neighbours 4 Ba at 3.20 Å
Cl ×16 at 0.2988 0.5894 0.2632; neighbours 1 Eu at 2.92 Å, 3 Ba at 3.05–3.26 Å
Cl ×16 at 0.2823 0.4256 0.1172; neighbours 2 Eu at 2.79–2.98 Å, 2 Ba at 3.37–3.44 Å
Cl ×8 at 0.2746 0.8618 0.5000; neighbours 2 Eu at 2.75–2.84 Å, 2 Ba at 3.57 Å
Volume 1322.7 Å³ per formula unit, formation energy −137.02 eV per formula unit

---

Ba2NdWO6
Space group Pn-3 (No. 201), 40 atoms in the conventional cell, origin choice 2
Cell: a = 8.503 Å
Ba ×2 at 0.2500 0.2500 0.2500; neighbours 12 O at 3.01 Å
Ba ×6 at 0.7500 0.7500 0.2500; neighbours 12 O at 2.88–3.14 Å
Nd ×4 at 0.5000 0.5000 0.5000; neighbours 6 O at 2.30 Å
W ×4 at 0.0000 0.0000 0.0000; neighbours 6 O at 1.96 Å
O ×24 at 0.9896 0.0109 0.2303; neighbours 1 W at 1.96 Å, 1 Nd at 2.30 Å, 4 Ba at 2.88–3.14 Å
Volume 153.7 Å³ per formula unit, formation energy −30.62 eV per formula unit

---

Rb2Te
Space group Pnma (No. 62), 12 atoms in the conventional cell
Cell: a = 8.956 Å, b = 5.460 Å, c = 10.888 Å
Rb ×4 at 0.4698 0.7500 0.3252; neighbours 5 Te at 3.73–4.06 Å, 12 Rb at 4.13–5.46 Å
Rb ×4 at 0.3521 0.7500 0.9290; neighbours 4 Te at 3.51–3.61 Å, 10 Rb at 4.11–5.46 Å
Te ×4 at 0.2514 0.7500 0.6170; neighbours 9 Rb at 3.51–4.06 Å
Volume 133.1 Å³ per formula unit, formation energy −3.51 eV per formula unit

---

Fe9Se8
Space group P4mm (No. 99), 17 atoms in the conventional cell
Cell: a = 7.506 Å, c = 5.794 Å
Fe ×4 at 0.0000 0.2460 0.2341; neighbours 4 Se at 2.42–2.48 Å, 5 Fe at 2.54–2.65 Å
Fe ×4 at 0.7546 0.5000 0.2481; neighbours 4 Se at 2.42 Å, 2 Fe at 2.65 Å
Fe ×1 at 0.0000 0.0000 0.5344; neighbours 5 Se at 2.46–2.66 Å, 4 Fe at 2.54 Å
Se ×4 at 0.7500 0.2500 0.5143; neighbours 5 Fe at 2.43–2.66 Å
Se ×1 at 0.0000 0.0000 0.9591; neighbours 5 Fe at 2.44–2.46 Å
Se ×2 at 0.0000 0.5000 0.9771; neighbours 4 Fe at 2.42 Å
Se ×1 at 0.5000 0.5000 0.9929; neighbours 4 Fe at 2.42 Å
Volume 326.4 Å³ per formula unit, formation energy −4.29 eV per formula unit

---

Cs6Cr2O7
Space group P2_1/c (No. 14), 30 atoms in the conventional cell
Cell: a = 7.146 Å, b = 9.749 Å, c = 12.027 Å, β = 125.34 °
Cs ×4 at 0.5985 0.2146 0.7190; neighbours 7 O at 3.01–3.78 Å
Cs ×4 at 0.7977 0.5258 0.5511; neighbours 6 O at 2.93–3.53 Å
Cs ×4 at 0.0401 0.6457 0.9174; neighbours 7 O at 3.01–3.76 Å
Cr ×4 at 0.3261 0.3664 0.8711; neighbours 4 O at 1.75–1.85 Å
O ×2 at 0.5000 0.0000 0.5000; neighbours 2 Cr at 1.85 Å, 4 Cs at 3.11–3.17 Å
O ×4 at 0.7320 0.9170 0.7860; neighbours 1 Cr at 1.75 Å, 5 Cs at 2.94–3.21 Å
O ×4 at 0.5022 0.7173 0.5702; neighbours 1 Cr at 1.76 Å, 6 Cs at 2.93–3.76 Å
O ×4 at 0.9284 0.8408 0.6400; neighbours 1 Cr at 1.76 Å, 7 Cs at 3.03–3.78 Å
Volume 341.7 Å³ per formula unit, formation energy −28.65 eV per formula unit

# Crystal structure (±0.03 eV/atom)

### NaCaGaSi2O7
Space group P2_12_12_1 (No. 19), 48 atoms in the conventional cell
Cell: a = 7.102 Å, b = 9.193 Å, c = 10.680 Å
Na ×4 at 0.3300 0.9542 0.2937; neighbours 5 O at 2.23–2.37 Å
Ca ×4 at 0.2637 0.6318 0.7709; neighbours 6 O at 2.29–2.67 Å
Ga ×4 at 0.8447 0.6405 0.0044; neighbours 2 O at 1.97–2.07 Å
Si ×4 at 0.0808 0.3609 0.9085; neighbours 4 O at 1.58–1.66 Å
Si ×4 at 0.0297 0.1284 0.0909; neighbours 4 O at 1.57–1.67 Å
O ×4 at 0.5742 0.2023 0.9466; neighbours 2 Si at 1.64–1.65 Å, 1 Ca at 2.67 Å
O ×4 at 0.6291 0.4903 0.9923; neighbours 1 Si at 1.57 Å, 1 Ga at 2.07 Å, 1 Na at 2.33 Å
O ×4 at 0.4917 0.2559 0.1825; neighbours 1 Si at 1.58 Å, 1 Na at 2.23 Å, 1 Ca at 2.29 Å
O ×4 at 0.4720 0.9808 0.8165; neighbours 1 O at 1.49 Å, 1 Na at 2.24 Å, 1 Ca at 2.51 Å
O ×4 at 0.6094 0.3633 0.7627; neighbours 1 O at 1.49 Å, 1 Si at 1.67 Å, 1 Ca at 2.34 Å, 1 Na at 2.37 Å
O ×4 at 0.6932 0.8972 0.6132; neighbours 2 Si at 1.62–1.66 Å, 1 Ca at 2.50 Å
O ×4 at 0.5000 0.4764 0.3892; neighbours 1 Si at 1.62 Å, 1 Ga at 1.97 Å, 1 Na at 2.30 Å, 1 Ca at 2.47 Å
Volume 174.3 Å³ per formula unit, formation energy -2.404 eV/atom